Crystal structures (computed, ±5 kJ/mol per atom)

Na2Y2Ta2Si3S3O24
Space group P1 (No. 1), 108 atoms in the conventional cell
Cell: a = 8.813 Å, b = 8.878 Å, c = 23.102 Å, α = 88.07 °, β = 89.21 °, γ = 60.34 °
Na: neighbours 5 to 6 O at 2.24–2.98 Å
Y: neighbours 6 O at 2.05–2.40 Å
Ta: neighbours 6 O at 1.83–2.51 Å
Si: neighbours 4 O at 1.55–1.74 Å
S: neighbours 4 O at 1.43–1.55 Å
O: neighbours 0 to 1 Si at 1.55–1.74 Å, 0 to 1 Y at 2.05–2.40 Å, 0 to 1 S at 1.43–1.55 Å, 0 to 2 Na at 2.24–2.98 Å, 0 to 1 Ta at 1.83–2.51 Å
Volume 523.3 Å³ per formula unit, formation energy -9132 kJ/mol

---

Ti2Si
Space group F-43m (No. 216), 12 atoms in the conventional cell
Cell: a = 6.122 Å
Ti ×4 at 0.2500 0.7500 0.7500
Ti ×4 at 0.5000 0.5000 0.0000
Si ×4 at 0.5000 0.5000 0.5000
Volume 57.4 Å³ per formula unit, formation energy 130 kJ/mol
Same arrangement of atoms: Ti2Ge

---

NaCuP3O9
Space group P2_12_12_1 (No. 19), 56 atoms in the conventional cell
Cell: a = 8.293 Å, b = 8.911 Å, c = 8.918 Å
Na ×4 at 0.8718 0.6424 0.3201
Cu ×4 at 0.6478 0.6315 0.6079
P ×4 at 0.7965 0.6991 0.9211
P ×4 at 0.0188 0.6844 0.6684
P ×4 at 0.1936 0.5191 0.1888
O ×4 at 0.9574 0.7366 0.8279
O ×4 at 0.6165 0.6911 0.3967
O ×4 at 0.8391 0.6357 0.0682
O ×4 at 0.2276 0.6353 0.0552
O ×4 at 0.8820 0.6270 0.5771
O ×4 at 0.4134 0.6030 0.6318
O ×4 at 0.1459 0.6043 0.3238
O ×4 at 0.6858 0.6090 0.8233
O ×4 at 0.1318 0.5498 0.7156
Volume 164.8 Å³ per formula unit, formation energy -3069 kJ/mol

* * *

Crystal structures (±0.05 eV/atom)

### LiZr2S4
Space group P2/m (No. 10), 7 atoms in the conventional cell
Cell: a = 6.228 Å, b = 3.603 Å, c = 6.454 Å, β = 108.39 °
Li ×1 at 0.0000 0.0000 0.0000; neighbours 6 S at 2.58 Å
Zr ×1 at 0.5000 0.0000 0.5000; neighbours 6 S at 2.56–2.58 Å
Zr ×1 at 0.0000 0.5000 0.5000; neighbours 6 S at 2.57 Å
S ×2 at 0.2525 0.5000 0.2506; neighbours 3 Zr at 2.58 Å, 2 Li at 2.59 Å
S ×2 at 0.7523 0.0000 0.2546; neighbours 3 Zr at 2.56 Å, 1 Li at 2.58 Å
Volume 137.4 Å³ per formula unit, formation energy -1.764 eV/atom

### Lu4PdCd
Space group F-43m (No. 216), 96 atoms in the conventional cell
Cell: a = 13.299 Å
Lu ×16 at 0.3555 0.8555 0.6445; neighbours 3 Pd at 2.79 Å, 3 Cd at 3.23 Å, 9 Lu at 3.42–3.97 Å
Lu ×24 at 0.5000 0.6883 0.5000; neighbours 2 Pd at 2.80 Å, 2 Cd at 3.42 Å, 10 Lu at 3.51–3.54 Å
Lu ×24 at 0.2500 0.0650 0.7500; neighbours 2 Cd at 3.17 Å, 10 Lu at 3.42–3.53 Å, 2 Pd at 3.42 Å
Cd ×16 at 0.0817 0.0817 0.9183; neighbours 3 Cd at 3.08 Å, 9 Lu at 3.17–3.42 Å
Pd ×16 at 0.1459 0.6459 0.8541; neighbours 9 Lu at 2.79–3.42 Å
Volume 147.0 Å³ per formula unit, formation energy -0.469 eV/atom
Same arrangement of atoms: MgGd4Rh, Lu4PtCd, MgSm4Ir, Lu4RhIn

### Ba2CaY2Fe4O10
Space group Pm (No. 6), 19 atoms in the conventional cell
Cell: a = 8.413 Å, b = 3.506 Å, c = 9.928 Å, β = 101.18 °
Ba ×1 at 0.5848 0.0000 0.9351; neighbours 7 O at 2.68–2.85 Å
Ba ×1 at 0.0992 0.0000 0.9623; neighbours 7 O at 2.62–3.03 Å
Ca ×1 at 0.8737 0.0000 0.2099; neighbours 6 O at 2.32–2.57 Å
Y ×1 at 0.0037 0.0000 0.5465; neighbours 6 O at 2.19–2.39 Å
Y ×1 at 0.4860 0.0000 0.5460; neighbours 6 O at 2.18–2.36 Å
Fe ×1 at 0.1888 0.5000 0.3061; neighbours 4 O at 1.91–2.15 Å
Fe ×1 at 0.7807 0.5000 0.6910; neighbours 4 O at 1.95–1.98 Å
Fe ×1 at 0.2845 0.5000 0.7394; neighbours 5 O at 1.88–2.31 Å
Fe ×1 at 0.5361 0.5000 0.2510; neighbours 3 O at 1.90–1.92 Å
O ×1 at 0.4265 0.5000 0.4036; neighbours 2 Fe at 1.92–2.05 Å, 2 Y at 2.25 Å
O ×1 at 0.5492 0.5000 0.7069; neighbours 2 Fe at 1.98–2.31 Å, 2 Y at 2.36 Å, 2 Ba at 2.83 Å
O ×1 at 0.9767 0.5000 0.3963; neighbours 1 Fe at 2.15 Å, 2 Y at 2.28 Å, 2 Ca at 2.57 Å
O ×1 at 0.0162 0.5000 0.7119; neighbours 2 Fe at 1.95–2.22 Å, 2 Y at 2.39 Å, 2 Ba at 3.01 Å
O ×1 at 0.5955 0.0000 0.2065; neighbours 2 Fe at 1.90 Å, 1 Ca at 2.33 Å, 1 Ba at 2.68 Å
O ×1 at 0.2643 0.0000 0.6296; neighbours 2 Fe at 2.05 Å, 2 Y at 2.18 Å
O ×1 at 0.1529 0.0000 0.2308; neighbours 2 Fe at 1.91 Å, 1 Ca at 2.32 Å, 1 Ba at 2.62 Å
O ×1 at 0.7559 0.0000 0.5966; neighbours 2 Fe at 1.98 Å, 2 Y at 2.23 Å
O ×1 at 0.3327 0.5000 0.9322; neighbours 1 Fe at 1.88 Å, 4 Ba at 2.69–2.75 Å
O ×1 at 0.8427 0.5000 0.0482; neighbours 2 Ca at 2.36 Å, 4 Ba at 2.85–3.03 Å
Volume 287.3 Å³ per formula unit, formation energy -2.521 eV/atom

### MgMnV3O8
Space group P1 (No. 1), 13 atoms in the conventional cell
Cell: a = 5.218 Å, b = 5.732 Å, c = 6.569 Å, α = 86.98 °, β = 89.48 °, γ = 89.47 °
Mg ×1 at 0.5070 0.5823 0.1323; neighbours 4 O at 1.96–1.99 Å
Mn ×1 at 0.5094 0.0957 0.8439; neighbours 4 O at 1.98–2.08 Å
V ×1 at 0.9972 0.9096 0.1259; neighbours 4 O at 1.65–1.79 Å
V ×1 at 0.5003 0.5931 0.6377; neighbours 4 O at 1.68–1.90 Å
V ×1 at 0.0007 0.4039 0.3971; neighbours 4 O at 1.79–1.96 Å
O ×1 at 0.6700 0.8897 0.0809; neighbours 1 V at 1.74 Å, 1 Mg at 1.98 Å, 1 Mn at 2.08 Å
O ×1 at 0.5459 0.8832 0.6173; neighbours 1 V at 1.68 Å, 1 Mn at 1.98 Å
O ×1 at 0.1347 0.6269 0.1863; neighbours 2 V at 1.79–1.96 Å, 1 Mg at 1.99 Å
O ×1 at 0.1704 0.5015 0.6115; neighbours 2 V at 1.79–1.82 Å
O ×1 at 0.6483 0.4755 0.3983; neighbours 2 V at 1.88–1.90 Å, 1 Mg at 1.97 Å
O ×1 at 0.5770 0.4331 0.8765; neighbours 1 V at 1.82 Å, 1 Mg at 1.96 Å, 1 Mn at 1.99 Å
O ×1 at 0.0553 0.1003 0.3119; neighbours 2 V at 1.71–1.87 Å
O ×1 at 0.1353 0.0156 0.9138; neighbours 1 V at 1.65 Å, 1 Mn at 2.05 Å
Volume 196.2 Å³ per formula unit, formation energy -2.339 eV/atom